Crystal structure (computed, ±0.05 eV per atom)

### Zn2InN2
Space group P-3m1 (No. 164), 5 atoms in the conventional cell
Cell: a = 3.442 Å, c = 6.284 Å
Zn ×2; neighbours 4 N at 2.06–2.32 Å
In ×1; neighbours 6 N at 2.62 Å
N ×2; neighbours 4 Zn at 2.06–2.32 Å, 3 In at 2.62 Å
Volume 64.5 Å³ per formula unit, formation energy 1.69 eV per formula unit